Crystal structures (calculated, from a machine-learned potential, ±0.03 eV/atom)

Te5O4F22
Space group I4_1/a (No. 88), 124 atoms in the conventional cell, origin choice 2
Cell: a = 9.597 Å, c = 19.535 Å
Te ×16 at 0.7151 0.9592 0.8481; neighbours 5 F at 1.82 Å, 1 O at 1.88 Å
Te ×4 at 0.5000 0.2500 0.8750; neighbours 2 F at 1.83 Å, 4 O at 1.88 Å
O ×16 at 0.0588 0.5626 0.3760; neighbours 2 Te at 1.88 Å
F ×16 at 0.8627 0.8521 0.8228; neighbours 1 Te at 1.82 Å
F ×8 at 0.0000 0.2500 0.7188; neighbours 1 Te at 1.83 Å
F ×16 at 0.1657 0.8291 0.5886; neighbours 1 Te at 1.82 Å
F ×16 at 0.1081 0.8714 0.7157; neighbours 1 Te at 1.82 Å
F ×16 at 0.3256 0.0446 0.5884; neighbours 1 Te at 1.83 Å
F ×16 at 0.2666 0.0891 0.7155; neighbours 1 Te at 1.83 Å
Volume 449.8 Å³ per formula unit, formation energy -1.902 eV/atom

Ti2Te2O5F5
Space group P2_1/m (No. 11), 56 atoms in the conventional cell
Cell: a = 6.612 Å, b = 16.349 Å, c = 7.482 Å, β = 91.90 °
Ti ×4 at 0.2561 0.8683 0.3881; neighbours 4 F at 1.81–1.97 Å, 2 O at 1.87–1.89 Å
Ti ×4 at 0.7532 0.1316 0.1093; neighbours 4 F at 1.84–2.03 Å, 2 O at 2.03 Å
Te ×4 at 0.2769 0.3619 0.3438; neighbours 3 O at 1.85–1.91 Å
Te ×4 at 0.7775 0.6348 0.1310; neighbours 3 O at 1.86–1.91 Å
O ×4 at 0.9820 0.8768 0.3115; neighbours 1 Ti at 1.89 Å, 1 Te at 1.89 Å
O ×4 at 0.4532 0.1415 0.1563; neighbours 1 Te at 1.85 Å, 1 Ti at 2.03 Å
O ×4 at 0.9450 0.8634 0.9366; neighbours 1 Te at 1.86 Å, 1 Ti at 2.04 Å
O ×4 at 0.4786 0.1507 0.5293; neighbours 1 Ti at 1.87 Å, 1 Te at 1.90 Å
O ×2 at 0.7514 0.7500 0.1606; neighbours 2 Te at 1.91 Å
O ×2 at 0.1956 0.2500 0.3472; neighbours 2 Te at 1.91 Å
F ×4 at 0.3080 0.9761 0.3548; neighbours 1 Ti at 1.81 Å
F ×4 at 0.7509 0.0201 0.0731; neighbours 1 Ti at 1.84 Å
F ×4 at 0.3281 0.8433 0.1483; neighbours 2 Ti at 1.92–2.03 Å
F ×4 at 0.8285 0.1162 0.3720; neighbours 2 Ti at 1.92–2.03 Å
F ×2 at 0.2081 0.7500 0.4175; neighbours 2 Ti at 1.97 Å
F ×2 at 0.7686 0.2500 0.1514; neighbours 2 Ti at 1.96 Å
Volume 202.1 Å³ per formula unit, formation energy -2.478 eV/atom

V2Te2O7F2
Space group P-1 (No. 2), 13 atoms in the conventional cell
Cell: a = 4.875 Å, b = 5.084 Å, c = 7.209 Å, α = 108.21 °, β = 91.17 °, γ = 92.49 °
V ×2 at 0.7541 0.3485 0.3654; neighbours 4 O at 1.61–2.04 Å, 2 F at 1.95–2.20 Å
Te ×2 at 0.7160 0.3066 0.8258; neighbours 4 O at 1.87–2.43 Å
O ×2 at 0.1513 0.9483 0.7667; neighbours 1 V at 1.61 Å
O ×2 at 0.0787 0.6042 0.3732; neighbours 1 Te at 1.92 Å, 2 V at 1.98 Å
O ×2 at 0.4849 0.6021 0.8555; neighbours 2 Te at 1.88–2.43 Å, 1 V at 2.04 Å
O ×1 at 0.0000 0.5000 0.0000; neighbours 2 Te at 1.87 Å
F ×2 at 0.4257 0.2545 0.4861; neighbours 2 V at 1.95–2.20 Å
Volume 169.5 Å³ per formula unit, formation energy -2.001 eV/atom

WTe4O5F20
Space group P-1 (No. 2), 60 atoms in the conventional cell
Cell: a = 9.503 Å, b = 9.908 Å, c = 10.177 Å, α = 76.36 °, β = 86.01 °, γ = 82.74 °
Te ×2 at 0.7735 0.6298 0.8405; neighbours 5 F at 1.82 Å, 1 O at 1.86 Å
Te ×2 at 0.8273 0.6852 0.3339; neighbours 5 F at 1.81–1.88 Å, 1 O at 1.83 Å
Te ×2 at 0.3151 0.8171 0.6016; neighbours 5 F at 1.82 Å, 1 O at 1.86 Å
Te ×2 at 0.2772 0.8740 0.0881; neighbours 5 F at 1.82 Å, 1 O at 1.87 Å
W ×2 at 0.2633 0.5952 0.3798; neighbours 5 O at 1.67–1.93 Å, 1 F at 2.48 Å
O ×2 at 0.7619 0.5304 0.4458; neighbours 1 Te at 1.83 Å, 1 W at 1.93 Å
O ×2 at 0.4396 0.5703 0.3561; neighbours 1 W at 1.67 Å
O ×2 at 0.7596 0.2590 0.5249; neighbours 1 Te at 1.86 Å, 1 W at 1.90 Å
O ×2 at 0.1982 0.4551 0.3058; neighbours 1 Te at 1.86 Å, 1 W at 1.91 Å
O ×2 at 0.7899 0.2721 0.7803; neighbours 1 Te at 1.87 Å, 1 W at 1.89 Å
F ×2 at 0.9013 0.8352 0.2244; neighbours 1 Te at 1.82 Å
F ×2 at 0.3875 0.8937 0.7248; neighbours 1 Te at 1.82 Å
F ×2 at 0.6573 0.9839 0.0400; neighbours 1 Te at 1.82 Å
F ×2 at 0.6417 0.0332 0.5306; neighbours 1 Te at 1.82 Å
F ×2 at 0.6004 0.0968 0.7934; neighbours 1 Te at 1.83 Å
F ×2 at 0.2545 0.2864 0.0170; neighbours 1 Te at 1.82 Å
F ×2 at 0.1582 0.5317 0.0429; neighbours 1 Te at 1.83 Å
F ×2 at 0.7224 0.3320 0.2619; neighbours 1 Te at 1.83 Å
F ×2 at 0.5860 0.2483 0.9696; neighbours 1 Te at 1.83 Å
F ×2 at 0.4920 0.7274 0.5746; neighbours 1 Te at 1.83 Å
F ×2 at 0.0988 0.4175 0.7864; neighbours 1 Te at 1.82 Å
F ×2 at 0.6612 0.7358 0.2485; neighbours 1 Te at 1.81 Å
F ×2 at 0.7037 0.7948 0.7314; neighbours 1 Te at 1.82 Å
F ×2 at 0.0484 0.3162 0.1887; neighbours 1 Te at 1.82 Å
F ×2 at 0.1425 0.9991 0.1438; neighbours 1 Te at 1.82 Å
F ×2 at 0.5940 0.5777 0.8731; neighbours 1 Te at 1.83 Å
F ×2 at 0.8445 0.1517 0.0322; neighbours 1 Te at 1.82 Å
F ×2 at 0.9974 0.3586 0.5819; neighbours 1 Te at 1.88 Å, 1 W at 2.48 Å
F ×2 at 0.8589 0.0920 0.3683; neighbours 1 Te at 1.82 Å
F ×2 at 0.2287 0.2057 0.5466; neighbours 1 Te at 1.82 Å
Volume 461.5 Å³ per formula unit, formation energy -1.997 eV/atom

XeTe4O4F20
Space group P-1 (No. 2), 29 atoms in the conventional cell
Cell: a = 5.417 Å, b = 8.400 Å, c = 10.054 Å, α = 109.49 °, β = 98.33 °, γ = 91.01 °
Te ×2 at 0.2639 0.0988 0.7389; neighbours 5 F at 1.82–1.84 Å, 1 O at 1.88 Å
Te ×2 at 0.2301 0.3950 0.2537; neighbours 5 F at 1.82–1.84 Å, 1 O at 1.89 Å
Xe ×1 at 0.0000 0.0000 0.0000; neighbours 4 O at 2.05 Å
O ×2 at 0.7647 0.0375 0.1481; neighbours 1 Te at 1.88 Å, 1 Xe at 2.05 Å
O ×2 at 0.2681 0.1664 0.1498; neighbours 1 Te at 1.89 Å, 1 Xe at 2.05 Å
F ×2 at 0.1312 0.2743 0.8667; neighbours 1 Te at 1.84 Å
F ×2 at 0.0838 0.3363 0.3851; neighbours 1 Te at 1.83 Å
F ×2 at 0.3010 0.2335 0.6332; neighbours 1 Te at 1.82 Å
F ×2 at 0.9204 0.3853 0.1469; neighbours 1 Te at 1.84 Å
F ×2 at 0.6061 0.0731 0.3903; neighbours 1 Te at 1.82 Å
F ×2 at 0.3758 0.4687 0.1296; neighbours 1 Te at 1.83 Å
F ×2 at 0.5387 0.4050 0.3581; neighbours 1 Te at 1.82 Å
F ×2 at 0.0523 0.9707 0.3603; neighbours 1 Te at 1.83 Å
F ×2 at 0.4203 0.8233 0.1623; neighbours 1 Te at 1.84 Å
F ×2 at 0.1954 0.6157 0.3551; neighbours 1 Te at 1.82 Å
Volume 425.6 Å³ per formula unit, formation energy -1.647 eV/atom

XeTe2O2F10
Space group P2_1/c (No. 14), 60 atoms in the conventional cell
Cell: a = 10.133 Å, b = 9.503 Å, c = 10.400 Å, β = 106.48 °
Te ×4 at 0.8224 0.7875 0.8393; neighbours 5 F at 1.83–1.84 Å, 1 O at 1.86 Å
Te ×4 at 0.3309 0.8005 0.8503; neighbours 5 F at 1.83 Å, 1 O at 1.86 Å
Xe ×2 at 0.0000 0.0000 0.5000; neighbours 2 O at 2.11 Å
Xe ×2 at 0.5000 0.0000 0.5000; neighbours 2 O at 2.11 Å
O ×4 at 0.5414 0.3404 0.1469; neighbours 1 Te at 1.86 Å, 1 Xe at 2.11 Å
O ×4 at 0.1831 0.1171 0.5741; neighbours 1 Te at 1.86 Å, 1 Xe at 2.11 Å
F ×4 at 0.6713 0.7599 0.2012; neighbours 1 Te at 1.83 Å
F ×4 at 0.8238 0.9548 0.7515; neighbours 1 Te at 1.84 Å
F ×4 at 0.9358 0.7816 0.2434; neighbours 1 Te at 1.84 Å
F ×4 at 0.7751 0.2513 0.3171; neighbours 1 Te at 1.83 Å
F ×4 at 0.4250 0.5774 0.2720; neighbours 1 Te at 1.83 Å
F ×4 at 0.0246 0.1515 0.0314; neighbours 1 Te at 1.83 Å
F ×4 at 0.7961 0.0602 0.1577; neighbours 1 Te at 1.83 Å
F ×4 at 0.2263 0.6863 0.9264; neighbours 1 Te at 1.84 Å
F ×4 at 0.7102 0.6295 0.4273; neighbours 1 Te at 1.83 Å
F ×4 at 0.4226 0.8648 0.0179; neighbours 1 Te at 1.83 Å
Volume 240.1 Å³ per formula unit, formation energy -1.617 eV/atom